Crystal structures of Li3Cu3P2O8 (calculated, ±7 meV/atom)

a) P1, 166.3 Å³ per formula unit, relative energy 8 meV/atom; a = 5.416 Å, b = 6.147 Å, c = 9.994 Å, α = 89.3 °, β = 88.8 °, γ = 88.6 °
   Li: 4 O at 1.92–2.08 Å
   Cu: 4 O at 1.93–2.40 Å
   P: 4 O at 1.53–1.56 Å
   O: 1 P at 1.53–1.56 Å, 0 to 3 Li at 1.92–2.08 Å, 0 to 3 Cu at 1.93–2.40 Å

b) P1, 165.8 Å³ per formula unit, relative energy 5 meV/atom; a = 5.031 Å, b = 5.318 Å, c = 6.197 Å, α = 89.0 °, β = 89.5 °, γ = 89.4 °
   Li: 4 O at 1.91–2.05 Å
   Cu: 4 O at 1.99–2.29 Å
   P: 4 O at 1.53–1.55 Å
   O: 1 P at 1.53–1.55 Å, 1 to 2 Li at 1.91–2.05 Å, 1 to 2 Cu at 1.99–2.29 Å

c) Pm, 167.3 Å³ per formula unit, relative energy 8 meV/atom; a = 5.004 Å, b = 6.156 Å, c = 5.432 Å, β = 90.6 °
   Li: 4 O at 1.91–2.06 Å
   Cu: 4 O at 1.95–2.37 Å
   P: 4 O at 1.53–1.55 Å
   O: 1 P at 1.53–1.55 Å, 0 to 3 Cu at 1.95–2.37 Å, 0 to 3 Li at 1.91–2.06 Å

d) P1, 165.8 Å³ per formula unit, relative energy 8 meV/atom; a = 5.385 Å, b = 6.154 Å, c = 10.010 Å, α = 89.9 °, β = 89.5 °, γ = 88.8 °
   Li: 4 O at 1.91–2.09 Å
   Cu: 4 O at 1.98–2.31 Å
   P: 4 O at 1.53–1.55 Å
   O: 1 P at 1.53–1.55 Å, 0 to 3 Li at 1.91–2.09 Å, 0 to 3 Cu at 1.98–2.31 Å

e) P1, 165.5 Å³ per formula unit, relative energy 10 meV/atom; a = 5.020 Å, b = 5.456 Å, c = 6.044 Å, α = 89.4 °, β = 89.7 °, γ = 88.3 °
   Li: 4 O at 1.91–2.02 Å
   Cu: 4 O at 2.00–2.16 Å
   P: 4 O at 1.53–1.55 Å
   O: 1 P at 1.53–1.55 Å, 1 to 2 Li at 1.91–2.02 Å, 1 to 2 Cu at 2.00–2.16 Å

f) P1, 165.3 Å³ per formula unit, relative energy 5 meV/atom; a = 4.996 Å, b = 5.329 Å, c = 6.212 Å, α = 88.1 °, β = 88.8 °, γ = 88.9 °
   Li: 4 O at 1.91–2.11 Å
   Cu: 4 O at 2.01–2.27 Å
   P: 4 O at 1.53–1.55 Å
   O: 1 P at 1.53–1.55 Å, 0 to 3 Li at 1.91–2.11 Å, 0 to 3 Cu at 2.01–2.27 Å

g) P1, 165.8 Å³ per formula unit, relative energy 7 meV/atom; a = 5.361 Å, b = 6.165 Å, c = 10.038 Å, α = 89.5 °, β = 88.7 °, γ = 89.1 °
   Li: 4 O at 1.92–2.11 Å
   Cu: 4 O at 1.96–2.30 Å
   P: 4 O at 1.53–1.55 Å
   O: 1 P at 1.53–1.55 Å, 0 to 3 Li at 1.92–2.11 Å, 0 to 3 Cu at 1.96–2.30 Å

h) P1, 164.5 Å³ per formula unit, relative energy 0 meV/atom; a = 5.044 Å, b = 5.236 Å, c = 6.230 Å, α = 89.1 °, β = 89.6 °, γ = 89.8 °
   Li: 4 O at 1.90–1.99 Å
   Cu: 4 O at 2.03–2.28 Å
   P: 4 O at 1.53–1.55 Å
   O: 1 P at 1.53–1.55 Å, 1 to 2 Li at 1.90–1.99 Å, 1 to 2 Cu at 2.03–2.28 Å

---

Crystal structures of Li3Cu3Ti2O10 (±3 kcal/mol)

A) P-1, 182.3 Å³ per formula unit, relative energy 0.0 kcal/mol
   Li: 4 to 5 O at 1.92–2.11 Å
   Ti: 6 O at 1.75–2.18 Å, 1 Ti at 2.84 Å
   Cu: 6 O at 1.84–2.45 Å
   O: 0 to 3 Cu at 1.84–2.45 Å, 1 to 2 Ti at 1.75–2.18 Å, 0 to 3 Li at 1.92–2.11 Å
B) P-1, 182.0 Å³ per formula unit, relative energy 15.0 kcal/mol
   Li: 4 to 5 O at 1.89–2.33 Å
   Ti: 6 O at 1.82–2.06 Å, 1 Ti at 2.89 Å
   Cu: 6 O at 1.85–2.39 Å
   O: 0 to 3 Cu at 1.85–2.39 Å, 1 to 2 Ti at 1.82–2.06 Å, 0 to 3 Li at 1.89–2.33 Å